# Crystal structure (computed, machine-learned potential, ±0.03 eV per atom)

### BaCaMg6O8
Space group P4mm (No. 99), 16 atoms in the conventional cell
Cell: a = 4.275 Å, c = 10.894 Å
Ba ×1; neighbours 5 O at 2.48–2.97 Å
Ca ×1; neighbours 5 O at 2.15–2.21 Å
Mg ×1; neighbours 6 O at 2.01–2.24 Å
Mg ×1; neighbours 6 O at 1.97–2.27 Å
Mg ×2; neighbours 6 O at 2.14–2.26 Å
Mg ×2; neighbours 5 O at 1.98–2.15 Å
O ×1; neighbours 5 Mg at 2.01–2.14 Å, 1 Ca at 2.21 Å
O ×1; neighbours 5 Mg at 2.15–2.24 Å
O ×1; neighbours 5 Mg at 1.97–2.14 Å
O ×1; neighbours 5 Mg at 2.15–2.27 Å, 1 Ba at 2.97 Å
O ×2; neighbours 2 Ca at 2.15 Å, 1 Mg at 2.26 Å, 2 Ba at 2.48 Å
O ×2; neighbours 6 Mg at 1.98–2.24 Å
Volume 199.1 Å³ per formula unit, formation energy -46.13 eV per formula unit